## Relaxed crystal structures (calculated, from a machine-learned potential, ±0.7 kcal/mol per atom)

### HoCrO4
Space group I4_1/a (No. 88), 24 atoms in the conventional cell, origin choice 2
Cell: a = 4.982 Å, c = 11.189 Å
Ho ×4 at 0.5000 0.2500 0.8750
Cr ×4 at 0.0000 0.7500 0.8750
O ×16 at 0.7587 0.1063 0.4532
Volume 69.4 Å³ per formula unit, formation energy -381 kcal/mol

### HoCrO2
Space group I4_1/amd (No. 141), 32 atoms in the conventional cell, origin choice 2
Cell: a = 6.009 Å, c = 11.439 Å
Ho ×8 at 0.5000 0.0000 0.5000
Cr ×8 at 0.0000 0.5000 0.5000
O ×16 at 0.2221 0.2500 0.5468
Volume 51.6 Å³ per formula unit, formation energy -222 kcal/mol